Reaction energies between solids at 0 K (computed)

2 BaI2 + HfS2 ⟶ 2 BaS + HfI4
Formation energies (eV): BaI2 -6.325; HfS2 -5.339; BaS -4.907; HfI4 -5.143.
ΔE = 2×(-4.907) + 1×(-5.143) − 2×(-6.325) − 1×(-5.339) ≈ 3.03 ± 0.2 eV

SrI2 + BaSe ⟶ SrSe + BaI2
Formation energies (eV): SrI2 -5.88; BaSe -4.79; SrSe -4.76; BaI2 -6.32.
ΔE = 1×(-4.76) + 1×(-6.32) − 1×(-5.88) − 1×(-4.79) = -0.41 ± 0.15 eV

Y2O3 + 2 NdCl3 ⟶ 2 YCl3 + Nd2O3
Formation energies (eV): Y2O3 -19.94; NdCl3 -10.75; YCl3 -10.55; Nd2O3 -18.72.
ΔE = 2×(-10.55) + 1×(-18.72) − 1×(-19.94) − 2×(-10.75) = 1.62 ± 0.2 eV

2 RbBr + SrO ⟶ Rb2O + SrBr2
Formation energies (eV): RbBr -4.03; SrO -6.15; Rb2O -3.36; SrBr2 -7.36.
ΔE = 1×(-3.36) + 1×(-7.36) − 2×(-4.03) − 1×(-6.15) = 3.49 ± 0.1 eV


Crystal structures (±0.05 eV per atom)

BaHI
Space group P4/nmm (No. 129), 6 atoms in the conventional cell, origin choice 2
Cell: a = 4.676 Å, c = 7.630 Å
Ba ×2 at 0.7500 0.7500 0.8257; neighbours 4 H at 2.69 Å, 6 I at 3.55–3.94 Å
H ×2 at 0.7500 0.2500 0.0000; neighbours 4 Ba at 2.69 Å
I ×2 at 0.2500 0.2500 0.6575; neighbours 6 Ba at 3.55–3.94 Å
Volume 83.4 Å³ per formula unit, formation energy -4.35 eV per formula unit

---

AgSbSeS
Space group Pm (No. 6), 4 atoms in the conventional cell
Cell: a = 4.018 Å, b = 3.865 Å, c = 5.946 Å, β = 92.62 °
Ag ×1 at 0.9824 0.5000 0.0370; neighbours 1 S at 2.61 Å, 4 Se at 2.78–2.88 Å
Sb ×1 at 0.4719 0.0000 0.5328; neighbours 1 Se at 2.51 Å, 2 S at 2.58 Å
Se ×1 at 0.4932 0.0000 0.9545; neighbours 1 Sb at 2.51 Å, 4 Ag at 2.78–2.88 Å
S ×1 at 0.0525 0.5000 0.4757; neighbours 2 Sb at 2.58 Å, 1 Ag at 2.61 Å
Volume 92.2 Å³ per formula unit, formation energy -0.82 eV per formula unit

---

BaCa2C2O6F2
Space group Cmcm (No. 63), 52 atoms in the conventional cell
Cell: a = 12.454 Å, b = 5.792 Å, c = 9.401 Å
Ba ×4 at 0.0000 0.9987 0.2500; neighbours 4 F at 2.76–2.84 Å, 6 O at 2.79–2.89 Å
Ca ×8 at 0.3537 0.0000 0.5000; neighbours 2 F at 2.28 Å, 6 O at 2.44–2.47 Å
C ×8 at 0.2525 0.8464 0.2500; neighbours 3 O at 1.28 Å
O ×16 at 0.2984 0.6579 0.6318; neighbours 1 C at 1.28 Å, 2 Ca at 2.44 Å, 1 Ba at 2.89 Å
O ×8 at 0.1441 0.6330 0.7500; neighbours 1 C at 1.29 Å, 2 Ca at 2.47 Å, 1 Ba at 2.79 Å
F ×8 at 0.5000 0.7627 0.5047; neighbours 2 Ca at 2.28 Å, 2 Ba at 2.76–2.84 Å
Volume 169.5 Å³ per formula unit, formation energy -38.17 eV per formula unit

---

MgBi2O5
Space group P2_1/c (No. 14), 32 atoms in the conventional cell
Cell: a = 5.384 Å, b = 12.051 Å, c = 8.319 Å, β = 112.30 °
Mg ×4 at 0.9477 0.9208 0.8322; neighbours 6 O at 2.00–2.17 Å
Bi ×4 at 0.3217 0.6377 0.0346; neighbours 4 O at 1.97–2.01 Å
Bi ×4 at 0.4397 0.0981 0.8417; neighbours 6 O at 2.14–2.69 Å
O ×4 at 0.7074 0.0559 0.6797; neighbours 2 Bi at 1.99–2.37 Å, 1 Mg at 2.17 Å
O ×4 at 0.1775 0.9492 0.6817; neighbours 2 Bi at 1.98–2.36 Å, 1 Mg at 2.10 Å
O ×4 at 0.3076 0.1857 0.3332; neighbours 2 Bi at 1.97–2.69 Å, 1 Mg at 2.00 Å
O ×4 at 0.7382 0.5211 0.4832; neighbours 2 Mg at 2.10–2.17 Å, 2 Bi at 2.14–2.23 Å
O ×4 at 0.8067 0.2951 0.5195; neighbours 2 Bi at 2.01–2.35 Å, 1 Mg at 2.08 Å
Volume 124.8 Å³ per formula unit, formation energy -11.23 eV per formula unit

---

MgCo2PrO6
Space group Pmn2_1 (No. 31), 20 atoms in the conventional cell
Cell: a = 7.259 Å, b = 5.273 Å, c = 5.038 Å
Pr ×2 at 0.5000 0.6880 0.9830; neighbours 12 O at 2.19–3.32 Å
Mg ×2 at 0.5000 0.1810 0.5245; neighbours 6 O at 2.06–2.27 Å
Co ×4 at 0.7491 0.2481 0.0009; neighbours 6 O at 1.89–1.94 Å
O ×2 at 0.0000 0.1979 0.9018; neighbours 2 Co at 1.91 Å, 1 Mg at 2.09 Å, 2 Pr at 2.19–2.99 Å
O ×4 at 0.6901 0.9593 0.7972; neighbours 2 Co at 1.89–1.90 Å, 2 Pr at 2.20–3.32 Å, 1 Mg at 2.27 Å
O ×4 at 0.3078 0.4385 0.6829; neighbours 2 Co at 1.93 Å, 1 Mg at 2.10 Å, 2 Pr at 2.44–2.54 Å
O ×2 at 0.0000 0.7183 0.6285; neighbours 2 Co at 1.93 Å, 1 Mg at 2.06 Å, 2 Pr at 2.26–3.22 Å
Volume 96.4 Å³ per formula unit, formation energy -21.63 eV per formula unit

---

Na3Sr4Nd3Ti10O30
Space group P1 (No. 1), 50 atoms in the conventional cell
Cell: a = 5.452 Å, b = 5.458 Å, c = 19.610 Å, α = 97.92 °, β = 97.93 °, γ = 90.29 °
Na ×1 at 0.1822 0.6561 0.3024; neighbours 9 O at 2.40–3.02 Å
Na ×1 at 0.7666 0.2497 0.5006; neighbours 11 O at 2.37–3.03 Å
Na ×1 at 0.3519 0.8548 0.6987; neighbours 11 O at 2.40–2.94 Å
Sr ×1 at 0.5462 0.0511 0.1006; neighbours 12 O at 2.49–3.05 Å
Sr ×1 at 0.0444 0.5518 0.1010; neighbours 12 O at 2.46–3.04 Å
Sr ×1 at 0.9431 0.4541 0.9003; neighbours 12 O at 2.57–3.10 Å
Sr ×1 at 0.4457 0.9531 0.8998; neighbours 12 O at 2.52–2.98 Å
Nd ×1 at 0.6934 0.1465 0.3029; neighbours 12 O at 2.43–3.29 Å
Nd ×1 at 0.2500 0.7574 0.5034; neighbours 12 O at 2.33–3.12 Å
Nd ×1 at 0.8418 0.3621 0.7007; neighbours 12 O at 2.35–3.12 Å
Ti ×1 at 0.4949 0.5056 0.0017; neighbours 6 O at 1.90–2.02 Å
Ti ×1 at 0.6155 0.5989 0.2056; neighbours 6 O at 1.87–2.03 Å
Ti ×1 at 0.7193 0.6975 0.4017; neighbours 6 O at 1.86–2.07 Å
Ti ×1 at 0.2226 0.2046 0.4023; neighbours 6 O at 1.86–2.08 Å
Ti ×1 at 0.3052 0.3120 0.5993; neighbours 6 O at 1.86–2.08 Å
Ti ×1 at 0.1206 0.1107 0.2045; neighbours 6 O at 1.84–2.07 Å
Ti ×1 at 0.7975 0.8144 0.5998; neighbours 6 O at 1.88–2.06 Å
Ti ×1 at 0.9023 0.9087 0.7973; neighbours 6 O at 1.86–2.03 Å
Ti ×1 at 0.3991 0.4102 0.7986; neighbours 6 O at 1.86–2.03 Å
Ti ×1 at 0.9958 0.0037 0.0017; neighbours 6 O at 1.90–2.02 Å
O ×1 at 0.2522 0.2505 0.0082; neighbours 2 Ti at 1.92–1.95 Å, 4 Sr at 2.61–2.87 Å
O ×1 at 0.5622 0.5810 0.1006; neighbours 2 Ti at 1.91–2.03 Å, 4 Sr at 2.57–2.89 Å
O ×1 at 0.8740 0.8332 0.2154; neighbours 2 Ti at 1.87–2.07 Å, 1 Na at 2.52 Å, 1 Nd at 2.55 Å, 2 Sr at 2.81–3.05 Å
O ×1 at 0.0354 0.0133 0.1006; neighbours 2 Ti at 1.91–2.02 Å, 4 Sr at 2.52–2.94 Å
O ×1 at 0.1453 0.2075 0.3016; neighbours 2 Ti at 1.89–1.96 Å, 2 Na at 2.45–3.02 Å, 2 Nd at 2.49–3.01 Å
O ×1 at 0.7497 0.2495 0.0022; neighbours 2 Ti at 1.90–1.98 Å, 4 Sr at 2.70–2.75 Å
O ×1 at 0.4125 0.4993 0.4170; neighbours 2 Ti at 1.88–2.07 Å, 2 Nd at 2.33–3.29 Å, 2 Na at 2.67–2.84 Å
O ×1 at 0.8128 0.3141 0.1969; neighbours 2 Ti at 1.90–2.02 Å, 2 Sr at 2.49–2.85 Å, 1 Nd at 2.54 Å
O ×1 at 0.6200 0.5837 0.3015; neighbours 2 Ti at 1.89–1.98 Å, 1 Na at 2.42 Å, 2 Nd at 2.43–3.09 Å
O ×1 at 0.7740 0.8032 0.4993; neighbours 2 Ti at 1.90–1.95 Å, 2 Na at 2.43–3.02 Å, 2 Nd at 2.60–2.88 Å
O ×1 at 0.3864 0.8878 0.2106; neighbours 2 Ti at 1.90–2.02 Å, 1 Nd at 2.55 Å, 1 Na at 2.69 Å, 2 Sr at 2.69–3.04 Å
O ×1 at 0.0102 0.0939 0.6150; neighbours 2 Ti at 1.88–2.08 Å, 2 Nd at 2.36–3.10 Å, 2 Na at 2.69–2.76 Å
O ×1 at 0.4803 0.9877 0.3899; neighbours 2 Ti at 1.86–2.07 Å, 2 Nd at 2.44–3.10 Å, 2 Na at 2.69–2.72 Å
O ×1 at 0.2218 0.1844 0.4987; neighbours 2 Ti at 1.91–1.99 Å, 2 Nd at 2.35–3.12 Å, 2 Na at 2.51–2.98 Å
O ×1 at 0.3807 0.3885 0.6966; neighbours 2 Ti at 1.88–1.97 Å, 2 Nd at 2.51–2.95 Å, 2 Na at 2.55–2.92 Å
O ×1 at 0.9116 0.4179 0.4072; neighbours 2 Ti at 1.86–2.07 Å, 1 Na at 2.38 Å, 2 Nd at 2.50–2.91 Å
O ×1 at 0.3187 0.3646 0.1890; neighbours 2 Ti at 1.84–2.02 Å, 2 Sr at 2.46–2.70 Å, 1 Na at 2.74 Å, 1 Nd at 3.17 Å
O ×1 at 0.6305 0.6685 0.8085; neighbours 2 Ti at 1.86–2.03 Å, 2 Sr at 2.53–2.70 Å, 1 Na at 2.77 Å, 1 Nd at 2.88 Å
O ×1 at 0.0768 0.5784 0.5911; neighbours 2 Ti at 1.93–2.01 Å, 2 Nd at 2.39–3.02 Å, 2 Na at 2.69–2.74 Å
O ×1 at 0.8202 0.7894 0.6969; neighbours 2 Ti at 1.91–1.98 Å, 2 Nd at 2.35–3.12 Å, 2 Na at 2.58–2.91 Å
O ×1 at 0.5058 0.0068 0.6017; neighbours 2 Ti at 1.91–2.00 Å, 2 Na at 2.43–3.03 Å, 2 Nd at 2.46–2.97 Å
O ×1 at 0.9695 0.9084 0.3846; neighbours 2 Ti at 1.88–2.08 Å, 1 Na at 2.40 Å, 2 Nd at 2.54–2.83 Å
O ×1 at 0.6740 0.1718 0.7914; neighbours 2 Ti at 1.91–2.00 Å, 1 Nd at 2.45 Å, 2 Sr at 2.70–2.98 Å, 1 Na at 2.76 Å
O ×1 at 0.4297 0.4137 0.8973; neighbours 2 Ti at 1.92–2.02 Å, 4 Sr at 2.52–2.94 Å
O ×1 at 0.1126 0.6098 0.7976; neighbours 2 Ti at 1.91–2.00 Å, 1 Nd at 2.47 Å, 2 Sr at 2.57–2.96 Å, 1 Na at 2.94 Å
O ×1 at 0.5668 0.5056 0.5829; neighbours 2 Ti at 1.86–2.06 Å, 1 Na at 2.37 Å, 2 Nd at 2.68–2.79 Å
O ×1 at 0.2435 0.7436 0.9957; neighbours 2 Ti at 1.90–1.97 Å, 4 Sr at 2.64–2.80 Å
O ×1 at 0.9653 0.9744 0.8970; neighbours 2 Ti at 1.92–2.02 Å, 4 Sr at 2.61–2.85 Å
O ×1 at 0.1564 0.1174 0.7830; neighbours 2 Ti at 1.86–2.03 Å, 1 Na at 2.40 Å, 1 Nd at 2.68 Å, 2 Sr at 2.85–3.10 Å
O ×1 at 0.7402 0.7445 0.9900; neighbours 2 Ti at 1.92–1.95 Å, 4 Sr at 2.57–2.88 Å
Volume 572.3 Å³ per formula unit, formation energy -168.27 eV per formula unit


Bond lengths by coordination number

bond: Ba(II)–I, Ba(II)–I, Ba(II)–I, Ba(II)–I
neighbours: 6, 7, 8, 9
average length, median (Å): 3.40, 3.50, 3.55, 3.62
average length, middle 80% (Å): 3.38–3.42, 3.45–3.60, 3.52–3.64, 3.58–3.69
crystals: 16, 24, 53, 11
example: BaSr2I6, BaSrI4, RbBa2I5, Ba5La3I19